Relaxed crystal structures (computed, ±6 kJ/mol per atom)

### ThTaN3
Space group Pm-3m (No. 221), 5 atoms in the conventional cell
Cell: a = 4.031 Å
Th ×1 at 0.5000 0.5000 0.5000; neighbours 12 N at 2.85 Å
Ta ×1 at 0.0000 0.0000 0.0000; neighbours 6 N at 2.02 Å
N ×3 at 0.0000 0.5000 0.0000; neighbours 2 Ta at 2.02 Å, 4 Th at 2.85 Å
Volume 65.5 Å³ per formula unit, formation energy -633 kJ/mol
Same arrangement of atoms: PuTiO3, CsEuCl3, KAgCl3, RbTmO3

### CdZrO3
Space group R3 (No. 146), 15 atoms in the conventional cell
Cell: a = 5.384 Å, c = 7.739 Å
Zr ×3 at 0.3333 0.6667 0.1664; neighbours 6 O at 2.04–2.16 Å
Cd ×3 at 0.3333 0.6667 0.5974; neighbours 6 O at 2.25–2.45 Å
O ×9 at 0.9851 0.3889 0.0229; neighbours 2 Zr at 2.04–2.16 Å, 2 Cd at 2.25–2.45 Å
Volume 64.8 Å³ per formula unit, formation energy -1272 kJ/mol
Same arrangement of atoms: TlGaO3, CdHfO3, EuErO3, EuLuO3